# Crystal structures (calculated, machine-learned potential, ±1.2 kcal/mol per atom)

### Mg5Ti
Space group P-6m2 (No. 187), 6 atoms in the conventional cell
Cell: a = 3.112 Å, c = 15.316 Å
Mg ×2 at 0.0000 0.0000 0.3415; neighbours 3 Ti at 3.02 Å, 9 Mg at 3.11–3.18 Å
Mg ×2 at 0.3333 0.6667 0.1703; neighbours 12 Mg at 3.11–3.18 Å
Mg ×1 at 0.0000 0.0000 0.0000; neighbours 12 Mg at 3.11–3.17 Å
Ti ×1 at 0.3333 0.6667 0.5000; neighbours 6 Mg at 3.02 Å, 6 Ti at 3.11 Å
Volume 128.5 Å³ per formula unit, formation energy 10 kcal/mol

### LaLuS3
Space group Pnma (No. 62), 20 atoms in the conventional cell
Cell: a = 7.326 Å, b = 9.800 Å, c = 6.667 Å
La ×4 at 0.9065 0.7500 0.5344; neighbours 8 S at 2.86–3.47 Å
Lu ×4 at 0.0000 0.0000 0.0000; neighbours 6 S at 2.63–2.66 Å
S ×8 at 0.6875 0.5655 0.8219; neighbours 2 Lu at 2.63–2.66 Å, 3 La at 2.90–3.47 Å
S ×4 at 0.9544 0.2500 0.8659; neighbours 2 Lu at 2.63 Å, 2 La at 2.86–2.87 Å
Volume 119.7 Å³ per formula unit, formation energy -281 kcal/mol

### CoMo3O18
Space group P2_1 (No. 4), 88 atoms in the conventional cell
Cell: a = 7.682 Å, b = 18.484 Å, c = 9.788 Å, β = 110.44 °
Co ×2 at 0.0416 0.4860 0.5523; neighbours 4 O at 1.59–2.08 Å
Co ×2 at 0.4070 0.5283 0.4078; neighbours 4 O at 1.61–1.96 Å
Mo ×2 at 0.8863 0.7593 0.7753; neighbours 7 O at 1.66–2.29 Å
Mo ×2 at 0.6101 0.2666 0.2208; neighbours 7 O at 1.66–2.27 Å
Mo ×2 at 0.1956 0.8617 0.9841; neighbours 6 O at 1.68–2.37 Å
Mo ×2 at 0.3245 0.1410 0.0689; neighbours 6 O at 1.68–2.35 Å
Mo ×2 at 0.0335 0.7314 0.1408; neighbours 7 O at 1.66–2.35 Å
Mo ×2 at 0.4643 0.2490 0.8541; neighbours 7 O at 1.66–2.39 Å
O ×2 at 0.7463 0.7368 0.0995; neighbours 3 Mo at 1.84–2.35 Å
O ×2 at 0.7490 0.2480 0.8957; neighbours 3 Mo at 1.85–2.37 Å
O ×2 at 0.7128 0.9372 0.9929; neighbours 1 O at 1.21 Å
O ×2 at 0.9910 0.0337 0.1791; neighbours 1 O at 1.21 Å
O ×2 at 0.6640 0.6637 0.3000; neighbours 1 O at 1.29 Å, 1 Mo at 2.17 Å
O ×2 at 0.8268 0.2982 0.6713; neighbours 1 O at 1.30 Å, 1 Mo at 2.16 Å
O ×2 at 0.0859 0.0138 0.2998; neighbours 1 O at 1.21 Å, 1 Co at 2.08 Å
O ×2 at 0.5855 0.9793 0.9688; neighbours 1 O at 1.21 Å
O ×2 at 0.7109 0.5869 0.0768; neighbours 1 Mo at 1.68 Å
O ×2 at 0.7596 0.3987 0.8494; neighbours 1 Mo at 1.69 Å
O ×2 at 0.1461 0.7779 0.8187; neighbours 3 Mo at 1.92–2.18 Å
O ×2 at 0.3561 0.2417 0.1910; neighbours 3 Mo at 1.93–2.18 Å
O ×2 at 0.9777 0.4043 0.5077; neighbours 1 Co at 1.60 Å
O ×2 at 0.3760 0.6002 0.4901; neighbours 1 Co at 1.62 Å
O ×2 at 0.6313 0.9502 0.4697; neighbours 1 O at 1.28 Å, 1 Co at 1.96 Å
O ×2 at 0.5866 0.9642 0.3333; neighbours 2 O at 1.28–1.46 Å
O ×2 at 0.0500 0.1819 0.3527; neighbours 1 O at 1.29 Å, 1 Mo at 2.07 Å
O ×2 at 0.4794 0.8568 0.7006; neighbours 1 O at 1.28 Å, 1 Mo at 2.05 Å
O ×2 at 0.9476 0.8179 0.9523; neighbours 3 Mo at 1.96–2.35 Å
O ×2 at 0.5659 0.1866 0.0824; neighbours 3 Mo at 1.95–2.39 Å
O ×2 at 0.0617 0.6613 0.2525; neighbours 1 Mo at 1.66 Å
O ×2 at 0.4196 0.3043 0.7117; neighbours 1 Mo at 1.66 Å
O ×2 at 0.9328 0.6757 0.9574; neighbours 3 Mo at 1.98–2.29 Å
O ×2 at 0.5532 0.3245 0.0053; neighbours 3 Mo at 1.97–2.27 Å
O ×2 at 0.9976 0.8125 0.2675; neighbours 1 O at 1.30 Å, 1 Mo at 2.03 Å
O ×2 at 0.5119 0.1541 0.7685; neighbours 1 O at 1.29 Å, 1 Mo at 2.03 Å
O ×2 at 0.1477 0.9321 0.8682; neighbours 1 Mo at 1.68 Å
O ×2 at 0.3741 0.0847 0.2131; neighbours 1 Mo at 1.69 Å
O ×2 at 0.9845 0.5500 0.4361; neighbours 1 Co at 1.59 Å
O ×2 at 0.6167 0.5094 0.4192; neighbours 1 Co at 1.61 Å
O ×2 at 0.2400 0.5049 0.2612; neighbours 1 Co at 1.61 Å
O ×2 at 0.2556 0.4938 0.6998; neighbours 1 O at 1.46 Å, 1 Co at 1.78 Å
O ×2 at 0.7933 0.8189 0.6427; neighbours 1 Mo at 1.66 Å
O ×2 at 0.7202 0.2292 0.3826; neighbours 1 Mo at 1.66 Å
O ×2 at 0.7812 0.6699 0.6406; neighbours 1 O at 1.29 Å, 1 Mo at 2.09 Å
O ×2 at 0.6783 0.3728 0.2902; neighbours 1 O at 1.28 Å, 1 Mo at 2.08 Å
Volume 325.6 Å³ per formula unit, formation energy -453 kcal/mol

### Li3Cu2Cr3O12
Space group P2_1/c (No. 14), 80 atoms in the conventional cell
Cell: a = 8.655 Å, b = 8.734 Å, c = 15.075 Å, β = 123.14 °
Li ×4 at 0.4140 0.8690 0.3037; neighbours 4 O at 1.89–2.05 Å
Li ×4 at 0.7275 0.4634 0.6661; neighbours 4 O at 1.93–2.02 Å
Li ×4 at 0.0228 0.2078 0.8301; neighbours 5 O at 1.97–2.29 Å
Cr ×4 at 0.5483 0.7484 0.5112; neighbours 4 O at 1.61–1.72 Å
Cr ×4 at 0.2390 0.6327 0.1307; neighbours 4 O at 1.61–1.70 Å
Cr ×4 at 0.9373 0.8995 0.8367; neighbours 4 O at 1.65–1.68 Å
Cu ×4 at 0.3553 0.9944 0.0986; neighbours 5 O at 1.92–2.37 Å
Cu ×4 at 0.8757 0.0434 0.6179; neighbours 6 O at 2.01–2.16 Å
O ×4 at 0.6065 0.1224 0.5209; neighbours 1 Cr at 1.61 Å, 1 Cu at 2.08 Å
O ×4 at 0.1704 0.1160 0.1012; neighbours 1 Cr at 1.65 Å, 1 Cu at 1.94 Å
O ×4 at 0.4585 0.3820 0.4095; neighbours 1 Cr at 1.68 Å, 1 Li at 1.93 Å, 1 Cu at 1.95 Å
O ×4 at 0.8815 0.3999 0.8123; neighbours 1 Cr at 1.70 Å, 2 Li at 1.93–2.01 Å, 1 Cu at 2.16 Å
O ×4 at 0.4960 0.6726 0.3923; neighbours 1 Cr at 1.72 Å, 1 Cu at 1.98 Å, 2 Li at 2.02–2.05 Å
O ×4 at 0.3040 0.8181 0.1548; neighbours 1 Cr at 1.69 Å, 1 Cu at 1.92 Å, 1 Li at 1.95 Å
O ×4 at 0.1068 0.6078 0.0043; neighbours 1 Cr at 1.61 Å, 1 Cu at 2.01 Å
O ×4 at 0.8241 0.0233 0.7362; neighbours 1 Cr at 1.67 Å, 2 Li at 2.03–2.21 Å, 1 Cu at 2.07 Å
O ×4 at 0.9558 0.7302 0.7928; neighbours 1 Cr at 1.66 Å, 1 Li at 1.97 Å, 1 Cu at 2.11 Å
O ×4 at 0.7532 0.8254 0.5692; neighbours 1 Cr at 1.63 Å, 1 Li at 1.98 Å, 1 Cu at 2.11 Å
O ×4 at 0.4174 0.5198 0.1833; neighbours 1 Cr at 1.63 Å, 1 Li at 1.89 Å
O ×4 at 0.1471 0.9783 0.9126; neighbours 1 Cr at 1.68 Å, 2 Li at 2.00–2.29 Å, 1 Cu at 2.37 Å
Volume 238.6 Å³ per formula unit, formation energy -772 kcal/mol

### LiAgC2O4
Space group Pc (No. 7), 16 atoms in the conventional cell
Cell: a = 3.452 Å, b = 5.274 Å, c = 9.981 Å, β = 91.13 °
Li ×2 at 0.1180 0.1850 0.1414; neighbours 4 O at 1.94–2.02 Å
Ag ×2 at 0.5999 0.3432 0.8344; neighbours 5 O at 2.28–2.68 Å
C ×2 at 0.9508 0.2997 0.5644; neighbours 2 O at 1.25 Å, 1 C at 1.56 Å
C ×2 at 0.1416 0.1741 0.4405; neighbours 2 O at 1.25 Å, 1 C at 1.56 Å
O ×2 at 0.2849 0.0392 0.9647; neighbours 1 C at 1.25 Å, 1 Li at 2.02 Å, 1 Ag at 2.35 Å
O ×2 at 0.9344 0.8410 0.1656; neighbours 1 C at 1.26 Å, 1 Li at 1.94 Å, 1 Ag at 2.28 Å
O ×2 at 0.8301 0.4768 0.0576; neighbours 1 C at 1.25 Å, 1 Li at 2.01 Å, 1 Ag at 2.45 Å
O ×2 at 0.1404 0.7077 0.8314; neighbours 1 C at 1.25 Å, 1 Li at 1.98 Å, 2 Ag at 2.49–2.68 Å
Volume 90.8 Å³ per formula unit, formation energy -242 kcal/mol

### Ta2O5
Space group C2/m (No. 12), 14 atoms in the conventional cell
Cell: a = 8.255 Å, b = 6.857 Å, c = 5.288 Å, β = 128.25 °
Ta ×4 at 0.7796 0.0000 0.8797; neighbours 5 O at 1.83–2.09 Å
O ×2 at 0.5000 0.0000 0.5000; neighbours 2 Ta at 1.90 Å
O ×4 at 0.2500 0.2500 0.0000; neighbours 2 Ta at 1.90 Å
O ×4 at 0.0874 0.0000 0.2978; neighbours 2 Ta at 1.83–2.09 Å
Volume 117.5 Å³ per formula unit, formation energy -464 kcal/mol

### Tb4Mn
Space group I-42d (No. 122), 20 atoms in the conventional cell
Cell: a = 8.454 Å, c = 7.834 Å
Tb ×16 at 0.0032 0.7975 0.3357; neighbours 2 Mn at 2.60–3.14 Å, 13 Tb at 3.40–4.60 Å
Mn ×4 at 0.0000 0.0000 0.0000; neighbours 8 Tb at 2.60–3.14 Å
Volume 140.0 Å³ per formula unit, formation energy 18 kcal/mol

### Li3V4O3F9
Space group P1 (No. 1), 19 atoms in the conventional cell
Cell: a = 5.015 Å, b = 5.418 Å, c = 8.810 Å, α = 73.42 °, β = 89.86 °, γ = 62.44 °
Li ×1 at 0.3057 0.3681 0.0988; neighbours 2 O at 1.91–1.93 Å, 3 F at 1.93–2.24 Å
Li ×1 at 0.2029 0.6097 0.4038; neighbours 2 O at 1.93–2.29 Å, 4 F at 1.95–2.25 Å
Li ×1 at 0.9347 0.0947 0.6430; neighbours 5 F at 1.89–2.37 Å, 1 O at 2.20 Å
V ×1 at 0.0179 0.0197 0.9975; neighbours 1 O at 1.80 Å, 5 F at 1.98–2.04 Å
V ×1 at 0.2511 0.4868 0.7533; neighbours 2 O at 1.87–1.93 Å, 4 F at 2.00–2.03 Å
V ×1 at 0.4715 0.9781 0.4977; neighbours 2 O at 1.82–1.90 Å, 4 F at 2.00–2.12 Å
V ×1 at 0.7861 0.4782 0.2549; neighbours 1 O at 1.82 Å, 5 F at 1.96–2.03 Å
O ×1 at 0.1969 0.2608 0.3091; neighbours 2 V at 1.82–1.90 Å, 2 Li at 1.93–2.29 Å
O ×1 at 0.1918 0.2501 0.9357; neighbours 2 V at 1.80–1.87 Å, 1 Li at 1.91 Å
O ×1 at 0.2947 0.7473 0.5659; neighbours 2 V at 1.82–1.93 Å, 2 Li at 1.93–2.20 Å
F ×1 at 0.2120 0.2557 0.6174; neighbours 2 Li at 1.94–2.25 Å, 2 V at 2.03 Å
F ×1 at 0.2534 0.7381 0.8848; neighbours 2 V at 1.98–2.03 Å, 2 Li at 2.24–2.37 Å
F ×1 at 0.3270 0.7375 0.1982; neighbours 1 Li at 1.96 Å, 2 V at 2.03 Å
F ×1 at 0.6733 0.2544 0.4466; neighbours 2 Li at 1.89–2.19 Å, 2 V at 2.03–2.12 Å
F ×1 at 0.7032 0.2397 0.8005; neighbours 1 Li at 1.91 Å, 2 V at 2.00 Å
F ×1 at 0.7331 0.2529 0.1257; neighbours 1 Li at 1.93 Å, 2 V at 1.99–2.01 Å
F ×1 at 0.7687 0.7400 0.3736; neighbours 1 Li at 1.95 Å, 2 V at 1.96–2.02 Å
F ×1 at 0.8510 0.7383 0.0674; neighbours 2 V at 1.98–2.01 Å, 1 Li at 2.18 Å
F ×1 at 0.8086 0.7776 0.6825; neighbours 2 V at 2.00 Å, 1 Li at 2.03 Å
Volume 201.0 Å³ per formula unit, formation energy -1289 kcal/mol